Crystal structures (computed, machine-learned potential, ±0.05 eV/atom)

C8H9NO2
Space group P2_1/c (No. 14), 80 atoms in the conventional cell
Cell: a = 7.103 Å, b = 9.036 Å, c = 12.604 Å, β = 115.63 °
H ×4 at 0.3706 0.4305 0.9990; neighbours 1 C at 1.08 Å
H ×4 at 0.2413 0.2617 0.8298; neighbours 1 C at 1.08 Å
H ×4 at 0.7754 0.0981 0.9303; neighbours 1 C at 1.08 Å
H ×4 at 0.9048 0.2692 0.1001; neighbours 1 C at 1.08 Å
H ×4 at 0.8010 0.0306 0.7581; neighbours 1 O at 0.98 Å
H ×4 at 0.1073 0.4618 0.1964; neighbours 1 N at 1.02 Å
H ×4 at 0.5660 0.5876 0.3995; neighbours 1 C at 1.09 Å
H ×4 at 0.2902 0.5831 0.3515; neighbours 1 C at 1.09 Å
H ×4 at 0.4094 0.7255 0.3049; neighbours 1 C at 1.09 Å
C ×4 at 0.1491 0.3587 0.0626; neighbours 2 C at 1.39 Å, 1 N at 1.41 Å
C ×4 at 0.2420 0.3576 0.9853; neighbours 1 H at 1.08 Å, 2 C at 1.39 Å
C ×4 at 0.1689 0.2613 0.8897; neighbours 1 H at 1.08 Å, 2 C at 1.39 Å
C ×4 at 0.0023 0.1667 0.8701; neighbours 1 O at 1.36 Å, 2 C at 1.39 Å
C ×4 at 0.9058 0.1706 0.9456; neighbours 1 H at 1.08 Å, 2 C at 1.39 Å
C ×4 at 0.9793 0.2660 0.0412; neighbours 1 H at 1.08 Å, 2 C at 1.39 Å
C ×4 at 0.3968 0.5190 0.2211; neighbours 1 O at 1.24 Å, 1 N at 1.34 Å, 1 C at 1.50 Å
C ×4 at 0.4149 0.6080 0.3259; neighbours 3 H at 1.09 Å, 1 C at 1.50 Å
N ×4 at 0.2120 0.4519 0.1619; neighbours 1 H at 1.02 Å, 2 C at 1.34–1.41 Å
O ×4 at 0.9398 0.0719 0.7769; neighbours 1 H at 0.98 Å, 1 C at 1.36 Å
O ×4 at 0.5428 0.5106 0.1925; neighbours 1 C at 1.24 Å
Volume 182.3 Å³ per formula unit, formation energy -0.276 eV/atom

C5H12N2O
Space group Pmn2_1 (No. 31), 40 atoms in the conventional cell
Cell: a = 6.757 Å, b = 5.366 Å, c = 8.571 Å
H ×4 at 0.8230 0.2820 0.0432; neighbours 1 C at 1.09 Å
H ×4 at 0.6759 0.7075 0.3338; neighbours 1 C at 1.09 Å
H ×2 at 0.0000 0.9669 0.1766; neighbours 1 C at 1.09 Å
H ×2 at 0.0000 0.9830 0.6908; neighbours 1 C at 1.09 Å
H ×4 at 0.8672 0.7423 0.7898; neighbours 1 C at 1.09 Å
H ×4 at 0.3678 0.2682 0.5716; neighbours 1 C at 1.09 Å
H ×4 at 0.6913 0.0527 0.9321; neighbours 1 C at 1.09 Å
C ×4 at 0.3207 0.8269 0.4362; neighbours 3 H at 1.09 Å, 1 N at 1.49 Å
C ×2 at 0.0000 0.3782 0.4402; neighbours 1 N at 1.19 Å, 1 O at 1.22 Å
C ×2 at 0.5000 0.1527 0.5741; neighbours 3 H at 1.09 Å, 1 N at 1.49 Å
C ×2 at 0.5000 0.1434 0.2900; neighbours 3 H at 1.09 Å, 1 N at 1.49 Å
N ×2 at 0.5000 0.9882 0.4341; neighbours 4 C at 1.49 Å
N ×2 at 0.5000 0.6367 0.8018; neighbours 1 C at 1.19 Å
O ×2 at 0.5000 0.6096 0.0825; neighbours 1 C at 1.22 Å
Volume 155.4 Å³ per formula unit, formation energy -0.221 eV/atom

CH4N2O
Space group P4/nmm (No. 129), 16 atoms in the conventional cell, origin choice 2
Cell: a = 5.036 Å, c = 5.519 Å
H ×8 at 0.0833 0.7500 0.1078; neighbours 1 N at 1.03 Å
C ×2 at 0.7500 0.7500 0.5048; neighbours 1 N at 1.20 Å, 1 O at 1.20 Å
N ×2 at 0.2500 0.2500 0.7119; neighbours 1 C at 1.20 Å
N ×2 at 0.2500 0.7500 0.0000; neighbours 4 H at 1.03 Å
O ×2 at 0.2500 0.2500 0.2776; neighbours 1 C at 1.20 Å
Volume 70.0 Å³ per formula unit, formation energy -0.480 eV/atom